## AuC polymorphs (computed, ±7 meV/atom)

a) I-4m2, 26.9 Å³ per formula unit, energy above the lowest 0 meV/atom; a = 2.939 Å, c = 6.229 Å
   Au (0.000, 0.500, 0.750): 4 C at 2.14 Å, 4 Au at 2.94 Å
   C (0.500, 0.500, 0.500): 4 Au at 2.14 Å
b) P4/mmm, 31.2 Å³ per formula unit, energy above the lowest 111 meV/atom; a = 2.832 Å, c = 3.895 Å
   Au (0.500, 0.500, 0.500): 2 C at 1.95 Å, 4 Au at 2.83 Å
   C (0.500, 0.500, 0.000): 2 Au at 1.95 Å
c) P6_3mc, 28.3 Å³ per formula unit, energy above the lowest 37 meV/atom; a = 3.272 Å, c = 6.103 Å
   Au (0.333, 0.667, 0.012): 4 C at 2.10–2.14 Å, 6 Au at 3.27 Å
   C (0.333, 0.667, 0.363): 4 Au at 2.10–2.14 Å